## Mixtures of solids and their lowest-energy products at 0 K (computed)

2 TlI + 7 Ti -> TiI2 + 2 Ti3Tl
Formation energies (kJ/mol): TlI −123; Ti 0; TiI2 −251; Ti3Tl −43.
ΔE = 1×(−251) + 2×(−43) − 2×(−123) − 7×(0) = −91 ± 20 kJ/mol

Hg2F2 + Xe: no products of lower energy found

BaCl2 + Pb: no products of lower energy found

HoN + GaN: no products of lower energy found

4 TlI3 + 3 Ti → TiI2 + 2 TiI3 + 4 TlI   -227 ± 9 kcal/mol
In2O3 + 3 Cs2O → 2 Cs3InO3   -56 ± 5 kcal/mol
RhCl3 + HgCl2: no products of lower energy found

2 TlI + AgI ⟶ Tl2AgI3   -2 ± 1 kcal/mol
Tm2Se3 + MoSe2: no products of lower energy found
3 EuCl3 + Er ⟶ ErCl3 + 3 EuCl2   -158 ± 6 kcal/mol
Hg2I2 + ZnI2: no products of lower energy found

3 TlI3 + 2 Ir ⟶ 2 IrI3 + 3 TlI   -120 ± 30 kJ/mol
AsI3 + 3 Tl ⟶ As + 3 TlI   -299 ± 13 kJ/mol
BaS + MgS: no products of lower energy found
SiF4 + Bi: no products of lower energy found
EuF2 + Th: no products of lower energy found
HoF3 + TiF4: no products of lower energy found